## Crystal structures (computed, ±0.05 eV/atom)

Y2MnCrO6
Space group P2_1/c (No. 14), 20 atoms in the conventional cell
Cell: a = 5.263 Å, b = 5.647 Å, c = 9.013 Å, β = 125.23 °
Y ×4 at 0.2309 0.0748 0.7494; neighbours 9 O at 2.25–3.17 Å
Mn ×2 at 0.5000 0.0000 0.5000; neighbours 6 O at 1.90–2.10 Å
Cr ×2 at 0.0000 0.5000 0.5000; neighbours 6 O at 1.95–2.02 Å
O ×4 at 0.7532 0.3154 0.5566; neighbours 1 Cr at 1.95 Å, 1 Mn at 2.10 Å, 3 Y at 2.25–2.61 Å
O ×4 at 0.1367 0.1950 0.4480; neighbours 1 Mn at 2.01 Å, 1 Cr at 2.02 Å, 3 Y at 2.29–2.56 Å
O ×4 at 0.3633 0.4633 0.7551; neighbours 1 Mn at 1.90 Å, 1 Cr at 1.98 Å, 3 Y at 2.25–3.17 Å
Volume 109.4 Å³ per formula unit, formation energy -3.140 eV/atom

CrMnP2
Space group Pmc2_1 (No. 26), 8 atoms in the conventional cell
Cell: a = 3.125 Å, b = 5.942 Å, c = 5.309 Å
Mn ×2 at 0.5000 0.0550 0.5044; neighbours 6 P at 2.29–2.42 Å, 4 Mn at 2.73–3.12 Å, 2 Cr at 2.79 Å
Cr ×2 at 0.0000 0.4438 0.4942; neighbours 6 P at 2.30–2.41 Å, 4 Cr at 2.74–3.12 Å, 2 Mn at 2.79 Å
P ×2 at 0.0000 0.8166 0.3139; neighbours 2 Cr at 2.30–2.41 Å, 4 Mn at 2.34–2.39 Å
P ×2 at 0.5000 0.6829 0.6875; neighbours 2 Mn at 2.29–2.42 Å, 4 Cr at 2.35–2.38 Å
Volume 49.3 Å³ per formula unit, formation energy -0.564 eV/atom

CrMnRe
Space group F-43m (No. 216), 12 atoms in the conventional cell
Cell: a = 5.746 Å
Mn ×4 at 0.5000 0.0000 0.0000; neighbours 4 Re at 2.49 Å, 6 Cr at 2.87 Å
Cr ×4 at 0.5000 0.5000 0.0000; neighbours 4 Re at 2.49 Å, 6 Mn at 2.87 Å
Re ×4 at 0.7500 0.7500 0.7500; neighbours 4 Mn at 2.49 Å, 4 Cr at 2.49 Å
Volume 47.4 Å³ per formula unit, formation energy 0.863 eV/atom

Mn2Cr13S20
Space group P-1 (No. 2), 35 atoms in the conventional cell
Cell: a = 8.280 Å, b = 8.328 Å, c = 9.119 Å, α = 75.70 °, β = 76.64 °, γ = 87.53 °
Mn ×2 at 0.3012 0.3008 0.2998; neighbours 6 S at 2.48–2.56 Å
Cr ×2 at 0.0993 0.0999 0.0992; neighbours 6 S at 2.44–2.55 Å
Cr ×1 at 0.5000 0.5000 0.5000; neighbours 6 S at 2.44–2.56 Å
Cr ×2 at 0.6356 0.1521 0.9091; neighbours 6 S at 2.35–2.46 Å
Cr ×2 at 0.0351 0.5520 0.3087; neighbours 6 S at 2.35–2.47 Å
Cr ×2 at 0.4342 0.9517 0.7107; neighbours 6 S at 2.37–2.48 Å
Cr ×2 at 0.8362 0.3527 0.1087; neighbours 6 S at 2.35–2.45 Å
Cr ×2 at 0.2343 0.7542 0.5077; neighbours 6 S at 2.35–2.44 Å
S ×2 at 0.4772 0.1955 0.4972; neighbours 4 Cr at 2.41–2.56 Å, 1 Mn at 2.54 Å
S ×2 at 0.2719 0.9977 0.2931; neighbours 4 Cr at 2.42–2.49 Å, 1 Mn at 2.56 Å
S ×2 at 0.0722 0.7982 0.0947; neighbours 5 Cr at 2.43–2.54 Å
S ×2 at 0.8753 0.5972 0.8972; neighbours 4 Cr at 2.41–2.55 Å, 1 Mn at 2.54 Å
S ×2 at 0.6728 0.3952 0.6949; neighbours 4 Cr at 2.41–2.50 Å, 1 Mn at 2.56 Å
S ×2 at 0.4379 0.6963 0.9005; neighbours 3 Cr at 2.35–2.39 Å, 1 Mn at 2.48 Å
S ×2 at 0.2426 0.4984 0.6958; neighbours 4 Cr at 2.37–2.44 Å
S ×2 at 0.0397 0.2976 0.4999; neighbours 3 Cr at 2.35–2.39 Å, 1 Mn at 2.48 Å
S ×2 at 0.8430 0.0962 0.2969; neighbours 4 Cr at 2.37–2.44 Å
S ×2 at 0.6425 0.8965 0.0968; neighbours 4 Cr at 2.37–2.44 Å
Volume 592.8 Å³ per formula unit, formation energy -0.931 eV/atom

MnCr2S4
Space group Fd-3m (No. 227), 56 atoms in the conventional cell, origin choice 2
Cell: a = 10.088 Å
Mn ×8 at 0.1250 0.1250 0.1250; neighbours 4 S at 2.39 Å
Cr ×16 at 0.7500 0.0000 0.2500; neighbours 6 S at 2.41 Å
S ×32 at 0.9881 0.2619 0.9881; neighbours 1 Mn at 2.39 Å, 3 Cr at 2.41 Å
Volume 128.3 Å³ per formula unit, formation energy -1.018 eV/atom

ZnMnCr4S8
Space group F-43m (No. 216), 56 atoms in the conventional cell
Cell: a = 10.025 Å
Mn ×4 at 0.2500 0.7500 0.7500; neighbours 4 S at 2.38 Å
Zn ×4 at 0.0000 0.0000 0.0000; neighbours 4 S at 2.34 Å
Cr ×16 at 0.1251 0.8749 0.3749; neighbours 6 S at 2.39–2.41 Å
S ×16 at 0.3868 0.6132 0.6132; neighbours 1 Mn at 2.38 Å, 3 Cr at 2.39 Å
S ×16 at 0.3651 0.6349 0.1349; neighbours 1 Zn at 2.34 Å, 3 Cr at 2.41 Å
Volume 251.9 Å³ per formula unit, formation energy -1.008 eV/atom

## Crystal structures (±0.05 eV per atom)

CrMnSb2
Space group P-3m1 (No. 164), 4 atoms in the conventional cell
Cell: a = 4.061 Å, c = 5.752 Å
Mn ×1; neighbours 6 Sb at 2.78 Å, 2 Cr at 2.88 Å
Cr ×1; neighbours 6 Sb at 2.72 Å, 2 Mn at 2.88 Å
Sb ×2; neighbours 3 Cr at 2.72 Å, 3 Mn at 2.78 Å
Volume 82.2 Å³ per formula unit, formation energy -0.40 eV per formula unit

---

Mn2CrSe3
Space group Immm (No. 71), 12 atoms in the conventional cell
Cell: a = 3.799 Å, b = 5.433 Å, c = 11.396 Å
Mn ×4; neighbours 6 Se at 2.68–2.73 Å
Cr ×2; neighbours 6 Se at 2.65–2.72 Å
Se ×4; neighbours 2 Cr at 2.65 Å, 4 Mn at 2.72 Å
Se ×2; neighbours 4 Mn at 2.68 Å, 2 Cr at 2.72 Å
Volume 117.6 Å³ per formula unit, formation energy -4.83 eV per formula unit

---

Zn3MnCr8Se16
Space group R3m (No. 160), 84 atoms in the conventional cell
Cell: a = 7.427 Å, c = 36.390 Å
Mn ×3; neighbours 4 Se at 2.49 Å
Zn ×3; neighbours 4 Se at 2.44 Å
Zn ×3; neighbours 4 Se at 2.45 Å
Zn ×3; neighbours 4 Se at 2.44 Å
Cr ×3; neighbours 6 Se at 2.52 Å
Cr ×3; neighbours 6 Se at 2.52 Å
Cr ×9; neighbours 6 Se at 2.52–2.53 Å
Cr ×9; neighbours 6 Se at 2.52–2.53 Å
Se ×3; neighbours 1 Mn at 2.49 Å, 3 Cr at 2.52 Å
Se ×3; neighbours 1 Zn at 2.44 Å, 3 Cr at 2.53 Å
Se ×9; neighbours 1 Mn at 2.49 Å, 3 Cr at 2.52 Å
Se ×9; neighbours 1 Zn at 2.44 Å, 3 Cr at 2.52 Å
Se ×3; neighbours 1 Zn at 2.46 Å, 3 Cr at 2.53 Å
Se ×3; neighbours 1 Zn at 2.44 Å, 3 Cr at 2.52 Å
Se ×9; neighbours 1 Zn at 2.45 Å, 3 Cr at 2.53 Å
Se ×9; neighbours 1 Zn at 2.45 Å, 3 Cr at 2.52 Å
Volume 579.5 Å³ per formula unit, formation energy -22.60 eV per formula unit

---

CrMn2Si
Space group Immm (No. 71), 8 atoms in the conventional cell
Cell: a = 3.134 Å, b = 3.952 Å, c = 7.611 Å
Mn ×4; neighbours 4 Cr at 2.45–2.75 Å, 4 Si at 2.48–2.73 Å, 6 Mn at 2.52–3.13 Å
Cr ×2; neighbours 8 Mn at 2.45–2.75 Å, 4 Si at 2.52 Å, 2 Cr at 3.13 Å
Si ×2; neighbours 8 Mn at 2.48–2.73 Å, 4 Cr at 2.52 Å
Volume 47.1 Å³ per formula unit, formation energy -0.58 eV per formula unit